Bond lengths by coordination number (calculated, machine-learned potential)

| bond | neighbours | average length, median (Å) | average length, middle 80% (Å) | crystals | example |
| --- | --- | --- | --- | --- | --- |
| Pr–N | 6 | 2.53 | 2.47–2.61 | 6 | PrUN2 |
| Pr–N | 8 | 2.60 | 2.59–2.66 | 4 | Pr3Ta2N6 |


Lowest-energy products of mixtures of solids, 0 K

PrN + LuN: no products of lower energy found
RuS2 + 2 Mg ⟶ Ru + 2 MgS   -113 ± 4 kcal/mol
Ac2O3 + PbO2: no products of lower energy found


Crystal structures (±0.05 eV per atom)

### NaPr3
Space group Pm-3m (No. 221), 4 atoms in the conventional cell
Cell: a = 5.120 Å
Na ×1 at 0.0000 0.0000 0.0000
Pr ×3 at 0.5000 0.0000 0.5000
Volume 134.2 Å³ per formula unit, formation energy 1.11 eV per formula unit
Same arrangement of atoms: RhAg3, Ba3Yb, In3Sb, Nd3Ho

### Na3Pr
Space group I4/mmm (No. 139), 8 atoms in the conventional cell
Cell: a = 5.047 Å, c = 11.119 Å
Na ×4 at 0.5000 0.0000 0.7500
Na ×2 at 0.0000 0.0000 0.5000
Pr ×2 at 0.0000 0.0000 0.0000
Volume 141.6 Å³ per formula unit, formation energy 1.39 eV per formula unit
Same arrangement of atoms: HfAl3

### NaPrS2
Space group I4_1/amd (No. 141), 16 atoms in the conventional cell, origin choice 2
Cell: a = 5.678 Å, c = 11.800 Å
Na ×4 at 0.0000 0.7500 0.6250
Pr ×4 at 0.5000 0.7500 0.3750
S ×8 at 0.0000 0.2500 0.6368
Volume 95.1 Å³ per formula unit, formation energy -8.29 eV per formula unit
Same arrangement of atoms: LiMnO2, NaTmO2, LiErS2, LiNdS2

### NaPrS2
Space group P4/mmm (No. 123), 4 atoms in the conventional cell
Cell: a = 4.091 Å, c = 5.532 Å
Na ×1 at 0.0000 0.0000 0.0000
Pr ×1 at 0.5000 0.5000 0.5000
S ×1 at 0.0000 0.0000 0.5000
S ×1 at 0.5000 0.5000 0.0000
Volume 92.6 Å³ per formula unit, formation energy -7.99 eV per formula unit
Same arrangement of atoms: SrCaS2, LiVO2, CeGdN2, CeThS2

### NaPrS2
Space group R-3m (No. 166), 12 atoms in the conventional cell
Cell: a = 4.108 Å, c = 19.695 Å
Na ×3 at 0.0000 0.0000 0.0000
Pr ×3 at 0.6667 0.3333 0.8333
S ×6 at 0.0000 0.0000 0.7549
Volume 96.0 Å³ per formula unit, formation energy -8.34 eV per formula unit
Same arrangement of atoms: TiNbN2, LaErSe2, SmYS2, AgAsSe2

### NaPr2Se3
Space group Immm (No. 71), 12 atoms in the conventional cell
Cell: a = 4.177 Å, b = 5.914 Å, c = 12.673 Å
Na ×2 at 0.0000 0.0000 0.5000
Pr ×4 at 0.0000 0.0000 0.1641
Se ×2 at 0.5000 0.0000 0.0000
Se ×4 at 0.0000 0.5000 0.1685
Volume 156.5 Å³ per formula unit, formation energy -11.99 eV per formula unit